# Relaxed crystal structures (calculated, from a machine-learned potential, ±0.05 eV per atom)

### NaTb3
Space group Fm-3m (No. 225), 16 atoms in the conventional cell
Cell: a = 7.957 Å
Na ×4 at 0.5000 0.0000 0.5000; neighbours 14 Tb at 3.45–3.98 Å
Tb ×8 at 0.2500 0.7500 0.7500; neighbours 10 Tb at 3.45–3.98 Å, 4 Na at 3.45 Å
Tb ×4 at 0.5000 0.5000 0.5000; neighbours 8 Tb at 3.45 Å, 6 Na at 3.98 Å
Volume 125.9 Å³ per formula unit, formation energy 1.31 eV per formula unit
Same arrangement of atoms: Ni3Sn, NaY3, Yb3Zr, Yb3Mo

### NaTbTl2
Space group Fm-3m (No. 225), 16 atoms in the conventional cell
Cell: a = 7.432 Å
Na ×4 at 0.5000 0.0000 0.0000; neighbours 8 Tl at 3.22 Å, 6 Tb at 3.72 Å
Tb ×4 at 0.0000 0.5000 0.5000; neighbours 8 Tl at 3.22 Å, 6 Na at 3.72 Å
Tl ×8 at 0.2500 0.7500 0.7500; neighbours 4 Na at 3.22 Å, 4 Tb at 3.22 Å
Volume 102.6 Å³ per formula unit, formation energy -1.29 eV per formula unit
Same arrangement of atoms: Be2PtCu, NpAu2Cd, SrCaIn2, Mg2LaYb

### NaTe
Space group Pbcn (No. 60), 48 atoms in the conventional cell
Cell: a = 15.818 Å, b = 9.859 Å, c = 9.077 Å
Na ×8 at 0.6904 0.5136 0.7236; neighbours 7 Te at 3.14–3.71 Å, 5 Na at 3.49–4.13 Å
Na ×8 at 0.5297 0.6807 0.9400; neighbours 6 Te at 3.05–3.54 Å, 7 Na at 3.50–4.13 Å
Na ×8 at 0.8869 0.6710 0.7585; neighbours 6 Te at 3.10–3.40 Å, 5 Na at 3.49–3.84 Å
Te ×4 at 0.0000 0.9277 0.7500; neighbours 8 Na at 3.05–3.14 Å
Te ×8 at 0.2480 0.2465 0.5097; neighbours 1 Te at 2.83 Å, 7 Na at 3.13–3.71 Å
Te ×8 at 0.3678 0.1406 0.3095; neighbours 2 Te at 2.83–3.05 Å, 5 Na at 3.15–3.54 Å
Te ×4 at 0.0000 0.5000 0.0000; neighbours 2 Te at 3.05 Å, 6 Na at 3.23–3.40 Å
Volume 59.0 Å³ per formula unit, formation energy -1.68 eV per formula unit

### NaTe3
Space group P-3c1 (No. 165), 48 atoms in the conventional cell
Cell: a = 8.926 Å, c = 21.784 Å
Na ×4 at 0.0000 0.0000 0.1234; neighbours 6 Te at 3.12–3.19 Å
Na ×4 at 0.3333 0.6667 0.9596; neighbours 6 Te at 3.15–3.18 Å
Na ×4 at 0.3333 0.6667 0.2075; neighbours 6 Te at 3.14–3.17 Å
Te ×12 at 0.8002 0.6642 0.2072; neighbours 2 Te at 2.81–2.84 Å, 2 Na at 3.17 Å
Te ×12 at 0.6706 0.8412 0.5406; neighbours 3 Te at 2.96–3.10 Å, 2 Na at 3.12–3.15 Å
Te ×12 at 0.0049 0.5245 0.6230; neighbours 2 Te at 2.84–2.96 Å, 2 Na at 3.14–3.18 Å
Volume 125.3 Å³ per formula unit, formation energy -1.82 eV per formula unit

### NaTi3
Space group P6_3/mmc (No. 194), 8 atoms in the conventional cell
Cell: a = 6.120 Å, c = 4.794 Å
Na ×2 at 0.6667 0.3333 0.2500; neighbours 12 Ti at 3.03–3.06 Å
Ti ×6 at 0.3164 0.1582 0.7500; neighbours 8 Ti at 2.90–3.22 Å, 4 Na at 3.03–3.06 Å
Volume 77.7 Å³ per formula unit, formation energy 2.73 eV per formula unit
Same arrangement of atoms: Rb3Mg, CaYb3, Cu3In, Ti3Te

### Na3Ti
Space group P6_3/mmc (No. 194), 8 atoms in the conventional cell
Cell: a = 7.003 Å, c = 5.754 Å
Na ×6 at 0.3439 0.1719 0.7500; neighbours 8 Na at 3.39–3.61 Å, 4 Ti at 3.48–3.50 Å
Ti ×2 at 0.6667 0.3333 0.2500; neighbours 12 Na at 3.48–3.50 Å
Volume 122.2 Å³ per formula unit, formation energy 2.89 eV per formula unit
Same arrangement of atoms: Er3Pb, MgYb3, Yb3Er, RuAg3